## Polymorphs of LiUAsO6 (computed, machine-learned potential, ±7 meV/atom)

a) P-1, 127.7 Å³ per formula unit, relative energy 0 meV/atom; a = 5.010 Å, b = 5.277 Å, c = 10.108 Å, α = 89.9 °, β = 82.7 °, γ = 74.6 °
   Li: 5 O at 2.00–2.41 Å
   U: 6 O at 1.78–2.36 Å
   As: 4 O at 1.66–1.69 Å
   O: 1 U at 1.78–2.36 Å, 0 to 1 Li at 2.00–2.41 Å, 0 to 1 As at 1.66–1.69 Å

b) P-1, 123.2 Å³ per formula unit, relative energy 1 meV/atom; a = 5.101 Å, b = 10.009 Å, c = 11.030 Å, α = 65.8 °, β = 77.4 °, γ = 75.4 °
   Li: 4 O at 1.90–2.14 Å
   U: 6 to 7 O at 1.77–2.64 Å
   As: 4 O at 1.67–1.69 Å
   O: 1 to 2 U at 1.77–2.64 Å, 0 to 1 As at 1.67–1.69 Å, 0 to 1 Li at 1.90–2.14 Å